## Relaxed crystal structures (calculated, ±1.2 kcal/mol per atom)

MgFe8O8F8
Space group P1 (No. 1), 25 atoms in the conventional cell
Cell: a = 4.923 Å, b = 5.011 Å, c = 11.605 Å, α = 87.85 °, β = 89.36 °, γ = 84.80 °
Mg ×1 at 0.9885 0.5086 0.8708; neighbours 3 F at 1.90–2.06 Å, 3 O at 1.98–2.10 Å
Fe ×1 at 0.9352 0.9537 0.0094; neighbours 3 O at 1.87–1.96 Å, 2 F at 2.00–2.07 Å
Fe ×1 at 0.0861 0.0543 0.7307; neighbours 3 O at 1.91–1.95 Å, 2 F at 1.99–2.41 Å
Fe ×1 at 0.9013 0.9297 0.4968; neighbours 3 O at 1.85–1.93 Å, 2 F at 2.08–2.11 Å
Fe ×1 at 0.0525 0.0929 0.2522; neighbours 3 O at 1.85–1.94 Å, 2 F at 2.04–2.13 Å
Fe ×1 at 0.4705 0.5711 0.8714; neighbours 3 O at 1.98–2.04 Å, 3 F at 2.03–2.23 Å
Fe ×1 at 0.5226 0.4685 0.3731; neighbours 3 O at 1.92–1.96 Å, 3 F at 1.98–2.23 Å
Fe ×1 at 0.5283 0.4743 0.1228; neighbours 3 O at 1.91–2.00 Å, 3 F at 1.97–2.22 Å
Fe ×1 at 0.5274 0.4461 0.6231; neighbours 3 O at 1.89–1.99 Å, 3 F at 1.98–2.25 Å
O ×1 at 0.7925 0.1472 0.6258; neighbours 3 Fe at 1.89–1.93 Å
O ×1 at 0.8039 0.1763 0.3736; neighbours 3 Fe at 1.89–1.92 Å
O ×1 at 0.8076 0.1849 0.1244; neighbours 3 Fe at 1.87–1.94 Å
O ×1 at 0.2809 0.3611 0.7538; neighbours 3 Fe at 1.91–2.04 Å, 1 Mg at 2.07 Å
O ×1 at 0.3174 0.3325 0.2472; neighbours 3 Fe at 1.85–1.96 Å
O ×1 at 0.7144 0.6699 0.9955; neighbours 3 Fe at 1.88–2.00 Å, 1 Mg at 2.10 Å
O ×1 at 0.6813 0.6502 0.4973; neighbours 3 Fe at 1.85–1.94 Å
O ×1 at 0.1601 0.8496 0.8748; neighbours 3 Fe at 1.95–1.98 Å, 1 Mg at 1.98 Å
F ×1 at 0.7721 0.2120 0.8792; neighbours 1 Mg at 1.90 Å, 3 Fe at 2.07–2.41 Å
F ×1 at 0.2602 0.3625 0.9972; neighbours 1 Mg at 2.06 Å, 2 Fe at 2.08–2.10 Å
F ×1 at 0.3093 0.3088 0.5000; neighbours 2 Fe at 1.98 Å
F ×1 at 0.7384 0.6458 0.7425; neighbours 1 Mg at 2.00 Å, 2 Fe at 2.03–2.08 Å
F ×1 at 0.6929 0.6686 0.2450; neighbours 2 Fe at 1.97 Å
F ×1 at 0.2162 0.8020 0.6092; neighbours 3 Fe at 1.99–2.25 Å
F ×1 at 0.1942 0.8047 0.3709; neighbours 3 Fe at 2.04–2.23 Å
F ×1 at 0.2184 0.8245 0.1258; neighbours 3 Fe at 2.00–2.22 Å
Volume 284.9 Å³ per formula unit, formation energy -1201 kcal/mol

Na3VBPO7
Space group P2_1/m (No. 11), 26 atoms in the conventional cell
Cell: a = 5.214 Å, b = 6.475 Å, c = 8.845 Å, β = 91.52 °
Na ×2 at 0.7652 0.2500 0.4252; neighbours 6 O at 2.27–2.89 Å
Na ×4 at 0.2494 0.0039 0.2462; neighbours 7 O at 2.22–2.94 Å
V ×2 at 0.7790 0.7500 0.1664; neighbours 6 O at 1.91–2.11 Å
B ×2 at 0.7256 0.7500 0.4347; neighbours 3 O at 1.33–1.42 Å
P ×2 at 0.7209 0.2500 0.0780; neighbours 4 O at 1.53 Å
O ×2 at 0.3185 0.2500 0.4176; neighbours 1 B at 1.33 Å, 4 Na at 2.22–2.89 Å
O ×2 at 0.9645 0.7500 0.3691; neighbours 1 B at 1.39 Å, 1 V at 2.01 Å, 3 Na at 2.27–2.49 Å
O ×2 at 0.5288 0.7500 0.3210; neighbours 1 B at 1.42 Å, 1 V at 1.91 Å, 3 Na at 2.28–2.75 Å
O ×2 at 0.4317 0.2500 0.0401; neighbours 1 P at 1.54 Å, 1 V at 2.11 Å, 2 Na at 2.62 Å
O ×2 at 0.1263 0.7500 0.0671; neighbours 1 P at 1.53 Å, 1 V at 2.03 Å, 2 Na at 2.36 Å
O ×4 at 0.7934 0.0614 0.1762; neighbours 1 P at 1.54 Å, 1 V at 2.02 Å, 3 Na at 2.47–2.94 Å
Volume 149.3 Å³ per formula unit, formation energy -760 kcal/mol

Li4Co3Ti3V2O16
Space group Cm (No. 8), 56 atoms in the conventional cell
Cell: a = 10.212 Å, b = 5.834 Å, c = 9.478 Å, β = 90.85 °
Li ×2 at 0.3312 0.0000 0.0941; neighbours 4 O at 1.90–2.00 Å
Li ×2 at 0.0032 0.0000 0.0157; neighbours 4 O at 1.80–2.04 Å
Li ×2 at 0.0025 0.0000 0.5057; neighbours 4 O at 1.78–2.00 Å
Li ×2 at 0.1630 0.5000 0.5951; neighbours 4 O at 1.91–2.00 Å
Ti ×4 at 0.4009 0.2490 0.7771; neighbours 6 O at 1.80–2.28 Å, 1 Co at 2.78 Å
Ti ×2 at 0.3203 0.5000 0.2630; neighbours 6 O at 1.83–2.30 Å, 2 Co at 2.77 Å
V ×2 at 0.3376 0.0000 0.4974; neighbours 6 O at 1.74–2.17 Å
V ×2 at 0.1413 0.5000 0.0132; neighbours 6 O at 1.73–2.30 Å
Co ×2 at 0.1697 0.0000 0.7901; neighbours 6 O at 1.98–2.12 Å, 2 Ti at 2.78 Å
Co ×4 at 0.0899 0.7449 0.2929; neighbours 6 O at 1.95–2.18 Å, 1 Ti at 2.77 Å
O ×4 at 0.4108 0.2331 0.4149; neighbours 1 V at 1.74 Å, 1 Li at 2.00 Å, 1 Co at 2.18 Å, 1 Ti at 2.30 Å
O ×2 at 0.4783 0.0000 0.6615; neighbours 2 Ti at 1.99 Å, 1 Li at 2.00 Å, 1 V at 2.10 Å
O ×2 at 0.3453 0.0000 0.8948; neighbours 1 Li at 1.90 Å, 2 Ti at 1.92 Å, 1 Co at 2.04 Å
O ×2 at 0.4964 0.5000 0.6938; neighbours 1 Li at 1.78 Å, 2 Ti at 1.93 Å, 1 Co at 1.98 Å
O ×2 at 0.4962 0.5000 0.2054; neighbours 1 Li at 1.80 Å, 1 Ti at 1.88 Å, 2 Co at 1.95 Å
O ×4 at 0.2635 0.2296 0.6569; neighbours 1 Ti at 1.80 Å, 1 Li at 1.97 Å, 1 Co at 2.08 Å, 1 V at 2.17 Å
O ×2 at 0.3387 0.5000 0.8987; neighbours 2 Ti at 1.97 Å, 1 Li at 2.00 Å, 1 V at 2.30 Å
O ×2 at 0.1801 0.0000 0.4240; neighbours 1 V at 1.74 Å, 1 Li at 1.98 Å, 2 Co at 2.14 Å
O ×4 at 0.2474 0.7196 0.1478; neighbours 1 Ti at 1.83 Å, 1 Li at 1.92 Å, 1 V at 2.10 Å, 1 Co at 2.14 Å
O ×2 at 0.1816 0.5000 0.3947; neighbours 1 Ti at 1.90 Å, 1 Li at 1.91 Å, 2 Co at 1.96 Å
O ×4 at 0.0877 0.7339 0.9121; neighbours 1 V at 1.75 Å, 1 Li at 2.04 Å, 1 Co at 2.12 Å, 1 Ti at 2.28 Å
O ×2 at 0.0224 0.5000 0.1415; neighbours 1 V at 1.73 Å, 1 Li at 2.00 Å, 2 Co at 2.13 Å
Volume 282.3 Å³ per formula unit, formation energy -1560 kcal/mol

Al2O3
Space group P1 (No. 1), 100 atoms in the conventional cell
Cell: a = 10.024 Å, b = 10.099 Å, c = 10.343 Å, α = 87.68 °, β = 88.85 °, γ = 87.44 °
Al: neighbours 4 to 6 O at 1.69–2.33 Å
O: neighbours 3 to 4 Al at 1.69–2.33 Å
Volume 52.2 Å³ per formula unit, formation energy -378 kcal/mol

KLaSiC4N8
Space group P2_12_12 (No. 18), 30 atoms in the conventional cell
Cell: a = 7.473 Å, b = 9.573 Å, c = 6.818 Å
K ×2 at 0.5000 0.5000 0.4253; neighbours 6 N at 2.88–3.02 Å
La ×2 at 0.5000 0.0000 0.7598; neighbours 8 N at 2.55–2.68 Å
Si ×2 at 0.5000 0.0000 0.2538; neighbours 4 N at 1.71 Å
C ×4 at 0.2865 0.1994 0.3759; neighbours 2 N at 1.18–1.27 Å
C ×4 at 0.1677 0.2701 0.8655; neighbours 2 N at 1.18–1.27 Å
N ×4 at 0.6385 0.9163 0.4171; neighbours 1 C at 1.27 Å, 1 Si at 1.72 Å, 1 La at 2.68 Å, 1 K at 3.02 Å
N ×4 at 0.7307 0.3405 0.1703; neighbours 1 C at 1.18 Å, 1 La at 2.57 Å, 1 K at 2.89 Å
N ×4 at 0.2862 0.8071 0.6544; neighbours 1 C at 1.18 Å, 1 La at 2.55 Å, 1 K at 2.88 Å
N ×4 at 0.5989 0.1120 0.0918; neighbours 1 C at 1.27 Å, 1 Si at 1.71 Å, 1 La at 2.61 Å
Volume 243.9 Å³ per formula unit, formation energy -177 kcal/mol

Sc7V9O24
Space group P1 (No. 1), 40 atoms in the conventional cell
Cell: a = 7.880 Å, b = 8.487 Å, c = 8.516 Å, α = 62.58 °, β = 66.14 °, γ = 78.85 °
Sc ×1 at 0.2699 0.3311 0.0098; neighbours 5 O at 1.97–2.08 Å
Sc ×1 at 0.5065 0.4690 0.5874; neighbours 7 O at 2.11–2.25 Å
Sc ×1 at 0.7728 0.7176 0.1259; neighbours 6 O at 2.08–2.20 Å
Sc ×1 at 0.6082 0.6109 0.8403; neighbours 7 O at 1.98–2.93 Å
Sc ×1 at 0.1809 0.7515 0.6373; neighbours 5 O at 1.98–2.23 Å
Sc ×1 at 0.3896 0.9153 0.2151; neighbours 6 O at 1.97–2.56 Å
Sc ×1 at 0.9765 0.0321 0.2203; neighbours 6 O at 1.99–2.22 Å
V ×1 at 0.9736 0.6219 0.4191; neighbours 5 O at 1.66–2.02 Å
V ×1 at 0.0718 0.9820 0.8774; neighbours 5 O at 1.90–2.16 Å, 1 V at 2.87 Å
V ×1 at 0.7391 0.3002 0.3596; neighbours 6 O at 1.97–2.29 Å
V ×1 at 0.7771 0.2265 0.8000; neighbours 6 O at 1.99–2.31 Å, 1 V at 2.87 Å
V ×1 at 0.2538 0.2145 0.4667; neighbours 6 O at 1.87–2.19 Å, 2 V at 2.70–2.86 Å
V ×1 at 0.9363 0.4187 0.9249; neighbours 5 O at 2.03–2.11 Å
V ×1 at 0.5161 0.9870 0.8276; neighbours 6 O at 1.92–2.32 Å, 1 V at 2.52 Å
V ×1 at 0.4175 0.5345 0.2307; neighbours 6 O at 1.90–2.10 Å, 1 V at 2.70 Å
V ×1 at 0.5217 0.9412 0.5530; neighbours 5 O at 1.85–2.06 Å, 2 V at 2.52–2.86 Å
O ×1 at 0.0148 0.1463 0.6458; neighbours 3 V at 1.87–2.01 Å
O ×1 at 0.6602 0.2078 0.6371; neighbours 3 V at 1.97–2.02 Å, 1 Sc at 2.25 Å
O ×1 at 0.6540 0.9731 0.9974; neighbours 2 V at 2.09–2.13 Å, 2 Sc at 2.11–2.15 Å
O ×1 at 0.9545 0.8193 0.1784; neighbours 2 V at 2.01–2.16 Å, 2 Sc at 2.05–2.08 Å
O ×1 at 0.2154 0.4775 0.7616; neighbours 3 Sc at 2.08–2.18 Å, 1 V at 2.08 Å
O ×1 at 0.5458 0.3696 0.8477; neighbours 1 V at 1.99 Å, 3 Sc at 2.04–2.17 Å
O ×1 at 0.7880 0.5213 0.3862; neighbours 2 V at 2.00–2.11 Å, 2 Sc at 2.11–2.16 Å
O ×1 at 0.7108 0.0835 0.3435; neighbours 2 V at 1.85–1.97 Å, 1 Sc at 1.99 Å
O ×1 at 0.3327 0.9915 0.4241; neighbours 2 Sc at 2.02–2.16 Å, 2 V at 2.02–2.06 Å
O ×1 at 0.3465 0.3565 0.1898; neighbours 2 V at 1.92–1.97 Å, 2 Sc at 1.97–2.93 Å
O ×1 at 0.9935 0.2950 0.1779; neighbours 2 V at 1.98–2.11 Å, 2 Sc at 2.05–2.11 Å
O ×1 at 0.4623 0.3386 0.4458; neighbours 3 V at 1.93–2.02 Å, 1 Sc at 2.13 Å
O ×1 at 0.0120 0.7692 0.8757; neighbours 1 V at 1.96 Å, 2 Sc at 1.98–2.12 Å
O ×1 at 0.4645 0.7019 0.6506; neighbours 1 V at 1.87 Å, 3 Sc at 2.12–2.23 Å
O ×1 at 0.8578 0.5166 0.6905; neighbours 3 V at 1.92–2.31 Å, 1 Sc at 2.11 Å
O ×1 at 0.6938 0.8595 0.6948; neighbours 2 V at 1.92–1.99 Å, 1 Sc at 1.98 Å
O ×1 at 0.1539 0.4840 0.4115; neighbours 3 V at 1.66–2.16 Å
O ×1 at 0.3243 0.0275 0.7135; neighbours 4 V at 1.89–2.19 Å
O ×1 at 0.4126 0.7517 0.0192; neighbours 2 V at 1.90–1.97 Å, 2 Sc at 2.28–2.56 Å
O ×1 at 0.7022 0.5118 0.0848; neighbours 3 V at 2.07–2.29 Å, 2 Sc at 2.14–2.23 Å
O ×1 at 0.2722 0.0848 0.0304; neighbours 3 Sc at 1.99–2.22 Å, 1 V at 2.32 Å
O ×1 at 0.9353 0.1666 0.9553; neighbours 3 V at 1.94–2.03 Å, 1 Sc at 2.14 Å
O ×1 at 0.4866 0.6757 0.3331; neighbours 3 Sc at 1.97–2.20 Å, 1 V at 2.02 Å
O ×1 at 0.0947 0.8168 0.4102; neighbours 1 V at 2.02 Å, 3 Sc at 2.11–2.28 Å
Volume 462.4 Å³ per formula unit, formation energy -2699 kcal/mol

SmNiAl3
Space group Pnma (No. 62), 20 atoms in the conventional cell
Cell: a = 8.146 Å, b = 4.082 Å, c = 10.648 Å
Sm ×4 at 0.1846 0.2500 0.5093; neighbours 11 Al at 3.05–3.62 Å, 4 Ni at 3.13–3.74 Å, 4 Sm at 3.64–4.08 Å
Al ×4 at 0.3583 0.2500 0.2219; neighbours 2 Ni at 2.51 Å, 6 Al at 2.62–2.93 Å, 4 Sm at 3.07–3.62 Å
Al ×4 at 0.0551 0.2500 0.0832; neighbours 3 Ni at 2.46–2.51 Å, 6 Al at 2.62–3.00 Å, 3 Sm at 3.05–3.17 Å
Al ×4 at 0.3831 0.2500 0.7842; neighbours 2 Ni at 2.34–2.39 Å, 6 Al at 2.91–3.00 Å, 4 Sm at 3.20–3.34 Å
Ni ×4 at 0.1049 0.2500 0.8557; neighbours 7 Al at 2.34–2.51 Å, 4 Sm at 3.13–3.74 Å
Volume 88.5 Å³ per formula unit, formation energy -71 kcal/mol

RbInCl3
Space group Cm (No. 8), 10 atoms in the conventional cell
Cell: a = 7.508 Å, b = 7.516 Å, c = 5.313 Å, β = 90.12 °
Rb ×2 at 0.9982 0.0000 0.9950; neighbours 12 Cl at 3.72–3.80 Å
In ×2 at 0.4996 0.0000 0.4865; neighbours 6 Cl at 2.65 Å
Cl ×4 at 0.7491 0.2506 0.4847; neighbours 2 In at 2.66 Å, 4 Rb at 3.72–3.80 Å
Cl ×2 at 0.5013 0.0000 0.9858; neighbours 2 In at 2.65 Å, 4 Rb at 3.73–3.78 Å
Volume 149.9 Å³ per formula unit, formation energy -181 kcal/mol